# RbInCl3 polymorphs (computed, from a machine-learned potential, ±0.8 kcal/mol)

A) Pm, 149.9 Å³ per formula unit, relative energy 11.6 kcal/mol
   Rb: 12 Cl at 3.71–3.81 Å
   In: 6 Cl at 2.65 Å
   Cl: 2 In at 2.66 Å, 4 Rb at 3.71–3.81 Å
   Cl: 2 In at 2.65 Å, 4 Rb at 3.74–3.77 Å
   Cl: 2 In at 2.66 Å, 4 Rb at 3.72–3.80 Å
B) Cm, 149.9 Å³ per formula unit, relative energy 11.6 kcal/mol
   Rb: 12 Cl at 3.72–3.80 Å
   In: 6 Cl at 2.65 Å
   Cl: 2 In at 2.66 Å, 4 Rb at 3.72–3.80 Å
   Cl: 2 In at 2.65 Å, 4 Rb at 3.73–3.78 Å
C) R-3, 154.6 Å³ per formula unit, relative energy 0.0 kcal/mol
   Rb: 9 Cl at 3.26–4.03 Å
   In: 6 Cl at 3.05 Å
   In: 6 Cl at 2.51 Å
   Cl: 2 In at 2.51–3.05 Å, 3 Rb at 3.26–4.03 Å
D) Fm-3m, 159.3 Å³ per formula unit, relative energy 3.7 kcal/mol
   Rb: 12 Cl at 3.84 Å
   In: 6 Cl at 2.93 Å
   In: 6 Cl at 2.49 Å
   Cl: 2 In at 2.49–2.93 Å, 4 Rb at 3.84 Å


# Crystal structures (±0.7 kcal/mol per atom)

Rb2InSbF6
Space group Fm-3m (No. 225), 40 atoms in the conventional cell
Cell: a = 9.435 Å
Rb ×8 at 0.2500 0.2500 0.2500; neighbours 12 F at 3.34 Å
In ×4 at 0.5000 0.0000 0.5000; neighbours 6 F at 2.55 Å
Sb ×4 at 0.0000 0.0000 0.5000; neighbours 6 F at 2.17 Å
F ×24 at 0.2303 0.0000 0.5000; neighbours 1 Sb at 2.17 Å, 1 In at 2.55 Å, 4 Rb at 3.34 Å
Volume 210.0 Å³ per formula unit, formation energy -553 kcal/mol
Same arrangement of atoms: Rb2LiErCl6, Eu2ErTaO6, Cs2LiMoCl6, Sr2NiTbO6

LiMnBO3
Space group P-1 (No. 2), 12 atoms in the conventional cell
Cell: a = 5.118 Å, b = 5.173 Å, c = 5.888 Å, α = 90.50 °, β = 113.58 °, γ = 119.23 °
Li ×2 at 0.4445 0.3762 0.6777; neighbours 4 O at 1.89–2.02 Å
Mn ×2 at 0.1603 0.7508 0.7602; neighbours 5 O at 2.07–2.30 Å
B ×2 at 0.8112 0.0767 0.7386; neighbours 3 O at 1.37–1.39 Å
O ×2 at 0.0389 0.3059 0.6752; neighbours 1 B at 1.38 Å, 1 Li at 1.92 Å, 2 Mn at 2.07–2.30 Å
O ×2 at 0.6268 0.1371 0.8267; neighbours 1 B at 1.39 Å, 1 Li at 1.91 Å, 2 Mn at 2.10–2.16 Å
O ×2 at 0.7533 0.7880 0.7035; neighbours 1 B at 1.37 Å, 2 Li at 1.89–2.02 Å, 1 Mn at 2.08 Å
Volume 60.3 Å³ per formula unit, formation energy -344 kcal/mol

Na3ScZrSi2SO12
Space group Cc (No. 9), 80 atoms in the conventional cell
Cell: a = 15.594 Å, b = 9.066 Å, c = 9.141 Å, β = 125.75 °
Na ×4 at 0.3137 0.9364 0.3900; neighbours 7 O at 2.30–2.87 Å
Na ×4 at 0.1691 0.4303 0.1063; neighbours 8 O at 2.37–2.94 Å
Na ×4 at 0.2263 0.2307 0.4643; neighbours 6 O at 2.27–2.80 Å
Zr ×4 at 0.4005 0.2422 0.3597; neighbours 6 O at 1.96–2.29 Å
Sc ×4 at 0.6065 0.7429 0.6520; neighbours 6 O at 2.01–2.26 Å
Si ×4 at 0.1533 0.0968 0.0380; neighbours 4 O at 1.60–1.65 Å
Si ×4 at 0.5060 0.0467 0.7534; neighbours 4 O at 1.60–1.65 Å
S ×4 at 0.8508 0.0957 0.4653; neighbours 4 O at 1.45–1.47 Å
O ×4 at 0.6714 0.6347 0.8867; neighbours 1 Si at 1.60 Å, 1 Sc at 2.01 Å, 1 Na at 2.30 Å
O ×4 at 0.5764 0.9427 0.7189; neighbours 1 Si at 1.61 Å, 1 Sc at 2.05 Å, 2 Na at 2.49–2.94 Å
O ×4 at 0.4561 0.6459 0.5308; neighbours 1 S at 1.45 Å, 1 Sc at 2.11 Å
O ×4 at 0.3308 0.3764 0.1015; neighbours 1 S at 1.47 Å, 1 Zr at 2.29 Å, 1 Na at 2.59 Å
O ×4 at 0.4283 0.0607 0.2746; neighbours 1 Si at 1.65 Å, 1 Zr at 1.97 Å, 2 Na at 2.79–2.87 Å
O ×4 at 0.5382 0.3377 0.4734; neighbours 1 Si at 1.64 Å, 1 Zr at 1.96 Å, 1 Na at 2.94 Å
O ×4 at 0.7743 0.8255 0.7961; neighbours 1 S at 1.47 Å, 1 Sc at 2.26 Å, 3 Na at 2.48–2.80 Å
O ×4 at 0.5828 0.8559 0.4307; neighbours 1 Si at 1.60 Å, 1 Sc at 2.10 Å, 2 Na at 2.36 Å
O ×4 at 0.1677 0.0764 0.5841; neighbours 1 Si at 1.61 Å, 1 Sc at 2.07 Å, 2 Na at 2.27–2.36 Å
O ×4 at 0.2393 0.1894 0.2239; neighbours 1 Si at 1.65 Å, 1 Zr at 2.11 Å, 3 Na at 2.35–2.62 Å
O ×4 at 0.4215 0.1445 0.5746; neighbours 1 Si at 1.64 Å, 1 Zr at 2.00 Å, 2 Na at 2.43–2.70 Å
O ×4 at 0.8370 0.9365 0.4256; neighbours 1 S at 1.47 Å, 1 Zr at 2.27 Å, 2 Na at 2.54–2.70 Å
Volume 262.2 Å³ per formula unit, formation energy -1315 kcal/mol

CaMgB2O5
Space group P2_1/c (No. 14), 72 atoms in the conventional cell
Cell: a = 12.273 Å, b = 11.021 Å, c = 5.468 Å, β = 101.52 °
Ca ×4 at 0.5934 0.3817 0.1302; neighbours 9 O at 2.37–3.07 Å
Ca ×4 at 0.9094 0.6269 0.8445; neighbours 8 O at 2.34–3.06 Å
Mg ×4 at 0.7361 0.6276 0.2461; neighbours 6 O at 2.05–2.13 Å
Mg ×4 at 0.7627 0.3721 0.7526; neighbours 6 O at 2.05–2.14 Å
B ×4 at 0.9892 0.3800 0.6477; neighbours 3 O at 1.35–1.41 Å
B ×4 at 0.5090 0.6240 0.3732; neighbours 3 O at 1.35–1.42 Å
B ×4 at 0.6726 0.6166 0.7106; neighbours 3 O at 1.36–1.40 Å
B ×4 at 0.8263 0.3756 0.2985; neighbours 3 O at 1.36–1.41 Å
O ×4 at 0.5958 0.3315 0.6840; neighbours 1 B at 1.35 Å, 1 Mg at 2.06 Å, 3 Ca at 2.37–3.07 Å
O ×4 at 0.0699 0.5831 0.1828; neighbours 1 B at 1.35 Å, 1 Mg at 2.07 Å, 2 Ca at 2.34–2.47 Å
O ×4 at 0.5674 0.9058 0.6963; neighbours 1 B at 1.35 Å, 1 Mg at 2.07 Å, 2 Ca at 2.40 Å
O ×4 at 0.9039 0.8419 0.7859; neighbours 1 B at 1.36 Å, 1 Mg at 2.05 Å, 3 Ca at 2.39–3.06 Å
O ×4 at 0.7816 0.1983 0.6063; neighbours 1 B at 1.36 Å, 2 Mg at 2.05–2.11 Å, 1 Ca at 2.50 Å
O ×4 at 0.7307 0.8038 0.0958; neighbours 1 B at 1.36 Å, 2 Mg at 2.07–2.10 Å, 1 Ca at 2.46 Å
O ×4 at 0.7607 0.0493 0.9046; neighbours 1 B at 1.36 Å, 2 Mg at 2.09–2.13 Å, 1 Ca at 2.41 Å
O ×4 at 0.7259 0.9561 0.3990; neighbours 1 B at 1.36 Å, 2 Mg at 2.09–2.14 Å, 2 Ca at 2.50–2.87 Å
O ×4 at 0.9423 0.1283 0.8899; neighbours 2 B at 1.41 Å, 1 Ca at 2.43 Å
O ×4 at 0.5567 0.8905 0.1303; neighbours 2 B at 1.40–1.42 Å, 1 Ca at 2.47 Å
Volume 90.6 Å³ per formula unit, formation energy -642 kcal/mol